Crystal structures (computed, machine-learned potential, ±3 kJ/mol per atom)

### Li7Co3Mn2O12
Space group P-3m1 (No. 164), 24 atoms in the conventional cell
Cell: a = 2.823 Å, c = 28.814 Å
Li ×2 at 0.6667 0.3333 0.0808; neighbours 6 O at 1.91–2.37 Å
Li ×2 at 0.0000 0.0000 0.2603; neighbours 6 O at 2.06–2.10 Å
Li ×2 at 0.3333 0.6667 0.4200; neighbours 6 O at 2.08 Å
Li ×1 at 0.0000 0.0000 0.0000; neighbours 6 O at 2.10 Å
Mn ×2 at 0.6667 0.3333 0.8243; neighbours 6 O at 1.92–1.97 Å
Co ×2 at 0.6667 0.3333 0.3396; neighbours 6 O at 1.92 Å
Co ×1 at 0.0000 0.0000 0.5000; neighbours 6 O at 1.92 Å
O ×2 at 0.6667 0.3333 0.2141; neighbours 3 Mn at 1.97 Å, 3 Li at 2.10 Å
O ×2 at 0.0000 0.0000 0.3746; neighbours 3 Co at 1.92 Å, 3 Li at 2.09 Å
O ×2 at 0.3333 0.6667 0.5351; neighbours 3 Co at 1.92 Å, 3 Li at 2.08 Å
O ×2 at 0.6667 0.3333 0.6957; neighbours 3 Co at 1.92 Å, 3 Li at 2.06 Å
O ×2 at 0.0000 0.0000 0.8597; neighbours 3 Mn at 1.92 Å, 3 Li at 2.37 Å
O ×2 at 0.3333 0.6667 0.0460; neighbours 6 Li at 1.91–2.10 Å
Volume 198.8 Å³ per formula unit, formation energy −4140 kJ/mol

### CsZnVP6O18
Space group P-1 (No. 2), 54 atoms in the conventional cell
Cell: a = 8.227 Å, b = 9.826 Å, c = 11.942 Å, α = 68.64 °, β = 69.85 °, γ = 74.43 °
Cs ×2 at 0.1909 0.8517 0.8739; neighbours 9 O at 2.90–3.44 Å
V ×2 at 0.8322 0.2589 0.6457; neighbours 7 O at 1.82–2.03 Å
Zn ×2 at 0.7070 0.6513 0.8689; neighbours 5 O at 2.02–2.08 Å
P ×2 at 0.5483 0.5206 0.7283; neighbours 3 O at 1.49–1.58 Å, 1 P at 2.21 Å
P ×2 at 0.2861 0.6984 0.5842; neighbours 3 O at 1.46–1.61 Å, 1 P at 2.23 Å
P ×2 at 0.0211 0.6385 0.6394; neighbours 2 O at 1.50–1.54 Å, 2 P at 2.22 Å
P ×2 at 0.5024 0.3058 0.8723; neighbours 2 O at 1.51–1.53 Å, 2 P at 2.20 Å
P ×2 at 0.2369 0.2538 0.9244; neighbours 3 O at 1.47–1.62 Å, 1 P at 2.20 Å
P ×2 at 0.9895 0.4139 0.7727; neighbours 3 O at 1.50–1.59 Å, 1 P at 2.22 Å
O ×2 at 0.7281 0.4694 0.6510; neighbours 1 P at 1.51 Å, 1 V at 2.03 Å
O ×2 at 0.3435 0.6963 0.4492; neighbours 1 P at 1.52 Å, 1 V at 2.00 Å
O ×2 at 0.4122 0.5586 0.6500; neighbours 2 P at 1.58–1.61 Å
O ×2 at 0.3672 0.1097 0.6240; neighbours 1 O at 1.21 Å, 1 Cs at 3.30 Å
O ×2 at 0.6640 0.8381 0.4762; neighbours 1 O at 1.21 Å
O ×2 at 0.0123 0.6548 0.5080; neighbours 1 P at 1.54 Å, 1 V at 1.89 Å
O ×2 at 0.6500 0.2069 0.8047; neighbours 1 P at 1.53 Å, 1 V at 1.96 Å
O ×2 at 0.2719 0.8309 0.6178; neighbours 1 P at 1.46 Å, 1 Cs at 2.97 Å
O ×2 at 0.5332 0.6406 0.7812; neighbours 1 P at 1.49 Å, 1 Zn at 2.08 Å, 1 Cs at 3.14 Å
O ×2 at 0.2257 0.1047 0.9297; neighbours 1 P at 1.47 Å, 2 Cs at 2.90–3.44 Å
O ×2 at 0.9934 0.2921 0.7239; neighbours 1 P at 1.50 Å, 1 V at 2.01 Å
O ×2 at 0.8817 0.7373 0.7069; neighbours 1 P at 1.50 Å, 1 Zn at 2.02 Å
O ×2 at 0.5110 0.3053 0.9968; neighbours 1 P at 1.51 Å, 1 Zn at 2.02 Å, 1 Cs at 3.10 Å
O ×2 at 0.8567 0.0790 0.6251; neighbours 1 O at 1.35 Å, 1 V at 1.82 Å
O ×2 at 0.0322 0.9218 0.3137; neighbours 1 O at 1.35 Å, 1 V at 1.82 Å, 1 Cs at 3.22 Å
O ×2 at 0.1664 0.3791 0.8109; neighbours 2 P at 1.59–1.62 Å
O ×2 at 0.8342 0.4412 0.8783; neighbours 1 P at 1.50 Å, 1 Zn at 2.03 Å, 1 Cs at 3.28 Å
O ×2 at 0.1531 0.3048 0.0387; neighbours 1 P at 1.50 Å, 1 Zn at 2.05 Å, 1 Cs at 3.26 Å
Volume 416.3 Å³ per formula unit, formation energy −4775 kJ/mol

### Li9Co5Mn2O16
Space group Pm (No. 6), 32 atoms in the conventional cell
Cell: a = 9.875 Å, b = 2.805 Å, c = 10.019 Å, β = 109.68 °
Li ×1 at 0.0000 0.5000 0.2645; neighbours 6 O at 1.91–2.27 Å
Li ×1 at 0.0013 0.5000 0.7338; neighbours 6 O at 1.91–2.18 Å
Li ×1 at 0.7370 0.0000 0.2621; neighbours 6 O at 1.96–2.43 Å
Li ×1 at 0.7495 0.0000 0.7335; neighbours 6 O at 1.99–2.30 Å
Li ×1 at 0.4981 0.5000 0.2586; neighbours 6 O at 1.96–2.15 Å
Li ×1 at 0.4957 0.5000 0.7406; neighbours 6 O at 1.92–2.21 Å
Li ×1 at 0.2522 0.0000 0.2843; neighbours 6 O at 1.95–2.42 Å
Li ×1 at 0.2543 0.0000 0.7239; neighbours 6 O at 1.95–2.36 Å
Li ×1 at 0.2497 0.5000 0.5010; neighbours 6 O at 2.01–2.05 Å
Mn ×1 at 0.0068 0.0000 0.9938; neighbours 6 O at 1.87–1.95 Å, 2 Mn at 2.80 Å
Mn ×1 at 0.7452 0.5000 0.0016; neighbours 6 O at 1.91–2.22 Å, 2 Mn at 2.80 Å
Co ×1 at 0.0022 0.0000 0.4960; neighbours 6 O at 1.83–1.98 Å
Co ×1 at 0.7499 0.5000 0.5003; neighbours 6 O at 1.91 Å
Co ×1 at 0.4970 0.0000 0.0050; neighbours 6 O at 1.88–1.97 Å
Co ×1 at 0.4978 0.0000 0.5041; neighbours 6 O at 1.82–1.96 Å
Co ×1 at 0.2531 0.5000 0.9999; neighbours 6 O at 1.89–1.95 Å
O ×1 at 0.1201 0.5000 0.1069; neighbours 2 Mn at 1.91 Å, 1 Co at 1.95 Å, 3 Li at 2.27–2.30 Å
O ×1 at 0.1113 0.5000 0.6098; neighbours 2 Co at 1.90 Å, 4 Li at 1.91–2.04 Å
O ×1 at 0.8756 0.0000 0.1022; neighbours 3 Mn at 1.94 Å, 3 Li at 2.19–2.43 Å
O ×1 at 0.8701 0.0000 0.6071; neighbours 3 Co at 1.91–1.98 Å, 3 Li at 2.01–2.04 Å
O ×1 at 0.6100 0.5000 0.1217; neighbours 2 Co at 1.92 Å, 3 Li at 2.03–2.08 Å, 1 Mn at 2.08 Å
O ×1 at 0.6245 0.5000 0.6112; neighbours 3 Co at 1.92–1.94 Å, 3 Li at 1.99–2.10 Å
O ×1 at 0.3675 0.0000 0.1063; neighbours 3 Co at 1.88 Å, 3 Li at 2.15–2.42 Å
O ×1 at 0.3894 0.0000 0.6196; neighbours 1 Co at 1.82 Å, 5 Li at 1.92–2.04 Å
O ×1 at 0.8752 0.5000 0.3895; neighbours 3 Co at 1.92–1.94 Å, 3 Li at 2.03–2.07 Å
O ×1 at 0.8961 0.5000 0.8797; neighbours 3 Mn at 1.90–2.22 Å, 3 Li at 2.06–2.19 Å
O ×1 at 0.6298 0.0000 0.3948; neighbours 3 Co at 1.91–1.96 Å, 3 Li at 1.96–2.08 Å
O ×1 at 0.6275 0.0000 0.8929; neighbours 2 Mn at 1.91 Å, 1 Co at 1.97 Å, 3 Li at 2.16–2.30 Å
O ×1 at 0.3895 0.5000 0.3898; neighbours 2 Co at 1.90 Å, 4 Li at 1.96–2.05 Å
O ×1 at 0.3802 0.5000 0.8954; neighbours 3 Co at 1.89–1.91 Å, 3 Li at 2.21–2.24 Å
O ×1 at 0.1100 0.0000 0.3796; neighbours 1 Co at 1.83 Å, 5 Li at 1.91–2.05 Å
O ×1 at 0.1334 0.0000 0.8908; neighbours 1 Mn at 1.87 Å, 2 Co at 1.92 Å, 3 Li at 2.18–2.36 Å
Volume 261.3 Å³ per formula unit, formation energy −5676 kJ/mol

### VAsO5
Space group Pnma (No. 62), 28 atoms in the conventional cell
Cell: a = 7.883 Å, b = 6.319 Å, c = 7.156 Å
V ×4 at 0.1699 0.7500 0.7394; neighbours 6 O at 1.58–2.55 Å
As ×4 at 0.1164 0.2500 0.6255; neighbours 4 O at 1.67–1.69 Å
O ×4 at 0.0617 0.7500 0.5015; neighbours 1 As at 1.67 Å, 1 V at 1.90 Å
O ×4 at 0.1420 0.2500 0.1650; neighbours 2 V at 1.58–2.55 Å
O ×8 at 0.1160 0.0393 0.7659; neighbours 1 As at 1.67 Å, 1 V at 1.89 Å
O ×4 at 0.2050 0.7500 0.9950; neighbours 1 As at 1.69 Å, 1 V at 1.85 Å
Volume 89.1 Å³ per formula unit, formation energy −1250 kJ/mol